## Relaxed crystal structures (computed, ±0.05 eV per atom)

TaN
Space group P1 (No. 1), 100 atoms in the conventional cell
Cell: a = 10.545 Å, b = 10.630 Å, c = 10.936 Å, α = 81.24 °, β = 87.48 °, γ = 88.58 °
Ta: neighbours 3 to 6 N at 1.96–2.99 Å, 0 to 4 Ta at 2.65–2.90 Å
N: neighbours 4 to 6 Ta at 1.96–2.99 Å
Volume 24.2 Å³ per formula unit, formation energy -1.56 eV per formula unit

Ta3N5
Space group Cmcm (No. 63), 32 atoms in the conventional cell
Cell: a = 3.874 Å, b = 10.236 Å, c = 10.259 Å
Ta ×4 at 0.5000 0.3018 0.2500
Ta ×8 at 0.0000 0.1335 0.4403
N ×8 at 0.5000 0.4532 0.3805
N ×8 at 0.0000 0.3079 0.5738
N ×4 at 0.5000 0.2637 0.7500
Volume 101.7 Å³ per formula unit, formation energy -8.41 eV per formula unit

TaN
Space group P1 (No. 1), 100 atoms in the conventional cell
Cell: a = 10.261 Å, b = 10.767 Å, c = 11.179 Å, α = 89.94 °, β = 87.16 °, γ = 79.26 °
Ta: neighbours 2 to 7 N at 1.91–3.00 Å, 0 to 5 Ta at 2.74–2.90 Å
N: neighbours 3 to 6 Ta at 1.91–3.00 Å
Volume 24.2 Å³ per formula unit, formation energy -1.49 eV per formula unit

Ta3N5
Space group Pnma (No. 62), 32 atoms in the conventional cell
Cell: a = 10.927 Å, b = 2.953 Å, c = 9.489 Å
Ta ×4 at 0.1261 0.2500 0.5898
Ta ×4 at 0.3688 0.2500 0.4205
Ta ×4 at 0.3835 0.2500 0.7489
N ×4 at 0.0242 0.2500 0.3910
N ×4 at 0.0683 0.2500 0.7940
N ×4 at 0.2615 0.2500 0.2232
N ×4 at 0.2852 0.2500 0.9529
N ×4 at 0.5749 0.2500 0.4204
Volume 76.5 Å³ per formula unit, formation energy -7.56 eV per formula unit


## Relaxed crystal structures (±0.07 eV/atom)

TaTeN
Space group C2/m (No. 12), 24 atoms in the conventional cell
Cell: a = 13.847 Å, b = 3.599 Å, c = 11.051 Å, β = 111.55 °
Ta ×4 at 0.8182 0.5000 0.6064; neighbours 4 N at 1.95–2.23 Å, 2 Te at 2.85–3.67 Å, 1 Ta at 2.88 Å
Ta ×4 at 0.6001 0.0000 0.5982; neighbours 3 N at 1.99–2.11 Å, 2 Ta at 2.82–2.88 Å, 2 Te at 2.85 Å
Te ×4 at 0.8779 0.5000 0.8823; neighbours 1 Te at 2.79 Å, 1 Ta at 2.85 Å
Te ×4 at 0.6627 0.5000 0.8131; neighbours 1 Te at 2.79 Å, 3 Ta at 2.85–3.67 Å
N ×4 at 0.9583 0.5000 0.6048; neighbours 3 Ta at 1.95–2.09 Å
N ×4 at 0.7560 0.0000 0.6097; neighbours 4 Ta at 2.00–2.23 Å
Volume 64.0 Å³ per formula unit, formation energy −0.489 eV/atom

---

ThTaN3
Space group Imma (No. 74), 20 atoms in the conventional cell
Cell: a = 5.665 Å, b = 7.981 Å, c = 5.723 Å
Th ×4 at 0.0000 0.7500 0.0135; neighbours 12 N at 2.35–3.37 Å
Ta ×4 at 0.5000 0.0000 0.0000; neighbours 6 N at 2.07 Å
N ×4 at 0.5000 0.7500 0.8974; neighbours 2 Ta at 2.08 Å, 4 Th at 2.35–3.37 Å
N ×8 at 0.7500 0.0578 0.7500; neighbours 2 Ta at 2.07 Å, 4 Th at 2.49–3.21 Å
Volume 64.7 Å³ per formula unit, formation energy −1.531 eV/atom

---

TiTaN2
Space group P4/mmm (No. 123), 4 atoms in the conventional cell
Cell: a = 3.054 Å, c = 4.299 Å
Ta ×1 at 0.5000 0.5000 0.0000; neighbours 6 N at 2.15 Å
Ti ×1 at 0.0000 0.0000 0.5000; neighbours 6 N at 2.15 Å
N ×1 at 0.5000 0.5000 0.5000; neighbours 2 Ta at 2.15 Å, 4 Ti at 2.16 Å
N ×1 at 0.0000 0.0000 0.0000; neighbours 2 Ti at 2.15 Å, 4 Ta at 2.16 Å
Volume 40.1 Å³ per formula unit, formation energy −1.398 eV/atom
Same arrangement of atoms: MgNiO2, LiGdS2, AgInSe2, ErUN2

---

TaV3N4
Space group Pm-3m (No. 221), 8 atoms in the conventional cell
Cell: a = 4.210 Å
Ta ×1 at 0.5000 0.5000 0.5000; neighbours 6 N at 2.11 Å
V ×3 at 0.0000 0.0000 0.5000; neighbours 6 N at 2.11 Å
N ×3 at 0.5000 0.5000 0.0000; neighbours 2 Ta at 2.11 Å, 4 V at 2.11 Å
N ×1 at 0.0000 0.0000 0.0000; neighbours 6 V at 2.11 Å
Volume 74.6 Å³ per formula unit, formation energy −1.062 eV/atom
Same arrangement of atoms: Mg3CdO4, Mg3WO4, Mg3MoO4, BaCa3O4

---

TaWN3
Space group P-1 (No. 2), 20 atoms in the conventional cell
Cell: a = 5.818 Å, b = 7.853 Å, c = 8.212 Å, α = 107.45 °, β = 109.52 °, γ = 105.78 °
Ta ×2 at 0.1080 0.8424 0.3781; neighbours 5 N at 1.95–2.80 Å, 1 W at 2.73 Å
Ta ×2 at 0.0169 0.6716 0.9387; neighbours 5 N at 1.91–2.14 Å
W ×2 at 0.7241 0.9124 0.7745; neighbours 5 N at 1.85–2.26 Å, 1 Ta at 2.73 Å, 1 W at 2.83 Å
W ×2 at 0.7625 0.0254 0.2046; neighbours 6 N at 1.87–2.29 Å, 1 W at 2.83 Å
N ×2 at 0.3595 0.8779 0.0354; neighbours 1 Ta at 1.91 Å, 3 W at 2.04–2.29 Å
N ×2 at 0.9037 0.7349 0.7094; neighbours 2 W at 2.01–2.03 Å, 1 Ta at 2.03 Å
N ×2 at 0.8518 0.8583 0.0316; neighbours 3 W at 1.94–2.26 Å, 2 Ta at 2.06–2.80 Å
N ×2 at 0.2205 0.1108 0.6431; neighbours 1 W at 1.87 Å, 2 Ta at 2.00–2.27 Å
N ×2 at 0.6267 0.1860 0.4094; neighbours 2 W at 1.85–2.28 Å, 1 Ta at 2.02 Å
N ×2 at 0.0105 0.4060 0.8379; neighbours 3 Ta at 1.95–2.14 Å
Volume 76.8 Å³ per formula unit, formation energy −0.238 eV/atom

---

Zn2TaN3
Space group Cmc2_1 (No. 36), 24 atoms in the conventional cell
Cell: a = 9.838 Å, b = 5.759 Å, c = 5.362 Å
Ta ×4 at 0.0000 0.8300 0.5130; neighbours 4 N at 1.91–1.99 Å
Zn ×8 at 0.6716 0.8382 0.5042; neighbours 4 N at 2.02–2.13 Å
N ×8 at 0.1589 0.3293 0.1235; neighbours 1 Ta at 1.91 Å, 3 Zn at 2.02–2.05 Å
N ×4 at 0.0000 0.8472 0.1436; neighbours 2 Ta at 1.98 Å, 2 Zn at 2.13 Å
Volume 75.9 Å³ per formula unit, formation energy −0.589 eV/atom